Crystal structures of Mg14AlB (calculated, machine-learned potential, ±2 kcal/mol)

A) P1, 344.7 Å³ per formula unit, relative energy 0.0 kcal/mol
   Mg: 7 to 11 Mg at 2.96–3.48 Å, 0 to 1 B at 2.41–2.54 Å, 0 to 2 Al at 2.75–3.13 Å
   Al: 1 B at 2.18 Å, 9 Mg at 2.75–3.13 Å
   B: 1 Al at 2.18 Å, 6 Mg at 2.41–2.54 Å
B) Pm, 349.4 Å³ per formula unit, relative energy 13.3 kcal/mol
   Mg: 8 to 11 Mg at 2.92–3.52 Å, 0 to 2 Al at 2.89–3.12 Å, 0 to 1 B at 2.38–2.56 Å
   Al: 10 Mg at 2.89–3.12 Å
   B: 7 Mg at 2.38–2.56 Å


Crystal structures of Mg14AlBO16 (±7 meV/atom)

1) Pmm2, 294.8 Å³ per formula unit, energy above the lowest 0 meV/atom; a = 8.437 Å, b = 8.438 Å, c = 4.141 Å
   Mg: 6 O at 1.95–2.26 Å
   Al: 6 O at 1.80–2.09 Å
   B: 1 O at 1.32 Å
   O: 0 to 2 Al at 1.80–2.09 Å, 4 to 6 Mg at 1.95–2.26 Å, 0 to 1 B at 1.32 Å

2) P4mm, 294.8 Å³ per formula unit, energy above the lowest 21 meV/atom; a = 8.438 Å, c = 4.141 Å
   Mg: 6 O at 1.91–2.30 Å
   Al: 6 O at 1.92–2.07 Å
   B: 1 O at 1.33 Å
   O: 0 to 2 Al at 1.92–2.07 Å, 4 to 6 Mg at 1.91–2.30 Å, 0 to 1 B at 1.33 Å


Crystal structures of Mg14AlGa (±2 kcal/mol)

1) P-6m2, 346.3 Å³ per formula unit, energy above the lowest 0.0 kcal/mol; a = 6.266 Å, c = 10.184 Å
   Mg: 10 to 12 Mg at 3.10–3.17 Å, 0 to 2 Al at 3.11–3.13 Å, 0 to 2 Ga at 3.11–3.13 Å
   Al: 12 Mg at 3.11–3.13 Å
   Ga: 12 Mg at 3.11–3.13 Å
2) Amm2, 347.5 Å³ per formula unit, energy above the lowest 1.6 kcal/mol; a = 10.144 Å, b = 6.324 Å, c = 10.833 Å
   Mg: 8 to 12 Mg at 3.06–3.21 Å, 0 to 2 Ga at 3.03–3.19 Å, 0 to 2 Al at 3.03–3.19 Å
   Al: 10 Mg at 3.03–3.19 Å
   Ga: 10 Mg at 3.03–3.19 Å


Crystal structures of Mg14AlSb (±10 kJ/mol)

1) Amm2, 357.0 Å³ per formula unit, relative energy 18.5 kJ/mol; a = 10.269 Å, b = 6.379 Å, c = 10.901 Å
   Mg: 8 to 12 Mg at 3.12–3.24 Å, 0 to 2 Al at 3.09–3.20 Å, 0 to 2 Sb at 3.12–3.19 Å
   Al: 10 Mg at 3.09–3.20 Å, 2 Sb at 3.19 Å
   Sb: 10 Mg at 3.12–3.19 Å, 2 Al at 3.19 Å

2) P-6m2, 354.3 Å³ per formula unit, relative energy 0.0 kJ/mol; a = 6.303 Å, c = 10.298 Å
   Mg: 10 to 12 Mg at 3.12–3.19 Å, 0 to 2 Al at 3.12–3.15 Å, 0 to 2 Sb at 3.15–3.19 Å
   Al: 12 Mg at 3.12–3.15 Å
   Sb: 12 Mg at 3.15–3.19 Å